Mixtures of solids and their lowest-energy products at 0 K (computed, from a machine-learned potential)

DyI3 + HgI2: no products of lower energy found

La2O3 + Cr2O3 = 2 LaCrO3
Formation energies (kJ/mol): La2O3 -1792; Cr2O3 -1133; LaCrO3 -1530.
ΔE = 2×(-1530) − 1×(-1792) − 1×(-1133) = -135 ± 16 kJ/mol

SiTe2 + 2 Pb = Si + 2 PbTe
Formation energies (kJ/mol): SiTe2 7.4; Pb 0.0; Si 0.0; PbTe -67.3.
ΔE = 1×(0.0) + 2×(-67.3) − 1×(7.4) − 2×(0.0) ≈ -142 ± 18 kJ/mol

3 NiBr2 + 2 Gd = 3 Ni + 2 GdBr3
Formation energies (kJ/mol): NiBr2 -206; Gd 0; Ni 0; GdBr3 -811.
ΔE = 3×(0) + 2×(-811) − 3×(-206) − 2×(0) = -1004 ± 20 kJ/mol

SrCl2 + AcCl3: no products of lower energy found

3 ZnS + 2 Gd = 3 Zn + Gd2S3
Formation energies (kJ/mol): ZnS -202; Gd 0; Zn 0; Gd2S3 -1155.
ΔE = 3×(0) + 1×(-1155) − 3×(-202) − 2×(0) = -549 ± 30 kJ/mol

CeF3 + HF: no products of lower energy found

4 PuS2 + 3 Ni = Ni3S2 + 2 Pu2S3
Formation energies (kJ/mol): PuS2 -522; Ni 0; Ni3S2 -223; Pu2S3 -1049.
ΔE = 1×(-223) + 2×(-1049) − 4×(-522) − 3×(0) = -233 ± 130 kJ/mol

RuF3 + 3 K = Ru + 3 KF
Formation energies (kJ/mol): RuF3 -636; K 0; Ru 0; KF -568.
ΔE = 1×(0) + 3×(-568) − 1×(-636) − 3×(0) = -1068 ± 13 kJ/mol

3 MnS + 2 Lu = 3 Mn + Lu2S3
Formation energies (kJ/mol): MnS -218.6; Lu 0.0; Mn 0.0; Lu2S3 -1127.9.
ΔE = 3×(0.0) + 1×(-1127.9) − 3×(-218.6) − 2×(0.0) ≈ -472 ± 30 kJ/mol